Crystal structures of Rb3TbCl6 (computed, machine-learned potential, ±6 kJ/mol)

a) Fm-3m, 360.1 Å³ per formula unit, relative energy 87.4 kJ/mol; a = 11.294 Å
   Rb: 6 to 12 Cl at 3.02–4.00 Å
   Tb: 6 Cl at 2.62 Å
   Cl: 1 Tb at 2.62 Å, 5 Rb at 3.02–4.00 Å

b) C2/c, 313.0 Å³ per formula unit, relative energy 0.0 kJ/mol; a = 25.506 Å, b = 7.858 Å, c = 12.662 Å, β = 99.4 °
   Rb: 8 to 10 Cl at 3.15–4.21 Å
   Tb: 6 Cl at 2.62–2.66 Å
   Cl: 1 Tb at 2.62–2.66 Å, 4 to 5 Rb at 3.15–4.21 Å


Crystal structures of Rb3Ti (±0.6 kcal/mol)

A) P6_3/mmc, 242.8 Å³ per formula unit, energy above the lowest 0.5 kcal/mol
   Rb: 8 Rb at 4.19–4.69 Å, 4 Ti at 4.30–4.44 Å
   Ti: 12 Rb at 4.30–4.44 Å

B) I4/mmm, 237.0 Å³ per formula unit, energy above the lowest 0.0 kcal/mol
   Rb: 4 Ti at 4.29 Å, 8 Rb at 4.29–4.59 Å
   Rb: 8 Rb at 4.29 Å, 4 Ti at 4.59 Å
   Ti: 12 Rb at 4.29–4.59 Å

C) Pm-3m, 241.7 Å³ per formula unit, energy above the lowest 1.4 kcal/mol
   Rb: 8 Rb at 4.40 Å, 4 Ti at 4.40 Å
   Ti: 12 Rb at 4.40 Å


Crystal structures of Rb3Tl

1) Fm-3m, 212.1 Å³ per formula unit, energy above the lowest 0.1 kcal/mol
   Rb: 4 Tl at 4.10 Å, 10 Rb at 4.10–4.73 Å
   Rb: 8 Rb at 4.10 Å
   Tl: 8 Rb at 4.10 Å

2) I4/mmm, 213.4 Å³ per formula unit, energy above the lowest 0.0 kcal/mol
   Rb: 10 Rb at 4.13–5.28 Å, 4 Tl at 4.13 Å
   Rb: 8 Rb at 4.13 Å, 4 Tl at 4.50 Å
   Tl: 12 Rb at 4.13–4.50 Å


Crystal structures of Rb3TlCl6 (±6 kJ/mol)

1) Fm-3m, 339.9 Å³ per formula unit, relative energy 85.7 kJ/mol; a = 11.079 Å
   Rb: 6 to 12 Cl at 3.00–3.92 Å
   Tl: 6 Cl at 2.54 Å
   Cl: 1 Tl at 2.54 Å, 5 Rb at 3.00–3.92 Å
2) P2_1/c, 301.1 Å³ per formula unit, relative energy 0.0 kJ/mol; a = 13.080 Å, b = 7.827 Å, c = 12.354 Å, β = 107.8 °
   Rb: 8 to 9 Cl at 3.11–3.81 Å
   Tl: 6 Cl at 2.52–2.65 Å
   Cl: 1 Tl at 2.52–2.65 Å, 4 to 5 Rb at 3.11–3.81 Å